Crystal structures (computed, ±0.05 eV per atom)

Ag2Mn3P4O14
Space group P-1 (No. 2), 46 atoms in the conventional cell
Cell: a = 5.361 Å, b = 6.564 Å, c = 16.291 Å, α = 80.78 °, β = 82.28 °, γ = 72.66 °
Mn ×2 at 0.2533 0.9685 0.3364
Mn ×2 at 0.8326 0.7107 0.4250
Mn ×2 at 0.9761 0.3746 0.1936
Ag ×2 at 0.8993 0.7449 0.0216
Ag ×2 at 0.4097 0.7258 0.1319
P ×2 at 0.5750 0.2419 0.0829
P ×2 at 0.8241 0.9074 0.2190
P ×2 at 0.7193 0.2174 0.4611
P ×2 at 0.3711 0.4422 0.3213
O ×2 at 0.7348 0.3890 0.0957
O ×2 at 0.6846 0.1299 0.0060
O ×2 at 0.2819 0.3501 0.0880
O ×2 at 0.6001 0.0559 0.1621
O ×2 at 0.9567 0.7126 0.1728
O ×2 at 0.0179 0.0321 0.2252
O ×2 at 0.6684 0.8598 0.3006
O ×2 at 0.8660 0.3805 0.4645
O ×2 at 0.8898 0.0248 0.4201
O ×2 at 0.5810 0.1565 0.5453
O ×2 at 0.4719 0.3237 0.4088
O ×2 at 0.5972 0.4690 0.2603
O ×2 at 0.2225 0.3002 0.2959
O ×2 at 0.1843 0.6565 0.3417
Volume 268.9 Å³ per formula unit, formation energy -51.63 eV per formula unit

Cd7SiN6
Space group Cmcm (No. 63), 56 atoms in the conventional cell
Cell: a = 10.116 Å, b = 5.835 Å, c = 13.167 Å
Cd ×8 at 0.0000 0.2480 0.9665
Cd ×16 at 0.2811 0.2034 0.6207
Cd ×4 at 0.5000 0.4106 0.7500
Si ×4 at 0.5000 0.8971 0.7500
N ×8 at 0.1391 0.2145 0.7500
N ×8 at 0.1687 0.0000 0.5000
N ×8 at 0.5000 0.0755 0.6411
Volume 194.3 Å³ per formula unit, formation energy 3.20 eV per formula unit

FePO4
Space group P1 (No. 1), 36 atoms in the conventional cell
Cell: a = 6.291 Å, b = 7.767 Å, c = 9.240 Å, α = 105.20 °, β = 107.69 °, γ = 100.72 °
Fe ×1 at 0.0246 0.0036 0.0214
Fe ×1 at 0.0560 0.7221 0.5129
Fe ×1 at 0.9569 0.2796 0.4721
Fe ×1 at 0.6183 0.5553 0.8955
Fe ×1 at 0.3926 0.4865 0.1392
Fe ×1 at 0.7070 0.1889 0.7029
P ×1 at 0.6004 0.7632 0.6237
P ×1 at 0.3933 0.2303 0.3683
P ×1 at 0.2277 0.1420 0.7742
P ×1 at 0.7785 0.8590 0.2361
P ×1 at 0.0864 0.5884 0.8276
P ×1 at 0.9031 0.4005 0.1604
O ×1 at 0.0165 0.1901 0.6675
O ×1 at 0.9865 0.8216 0.3438
O ×1 at 0.2228 0.1900 0.9466
O ×1 at 0.7855 0.8122 0.0597
O ×1 at 0.5739 0.6380 0.7242
O ×1 at 0.4674 0.3840 0.3060
O ×1 at 0.3083 0.5440 0.9180
O ×1 at 0.6815 0.4546 0.0807
O ×1 at 0.8728 0.4530 0.8345
O ×1 at 0.1096 0.5246 0.1497
O ×1 at 0.7645 0.7235 0.5396
O ×1 at 0.2529 0.2766 0.4721
O ×1 at 0.2620 0.0513 0.2234
O ×1 at 0.7111 0.9683 0.7506
O ×1 at 0.0868 0.7844 0.9035
O ×1 at 0.8753 0.1977 0.0732
O ×1 at 0.0620 0.5414 0.6499
O ×1 at 0.9311 0.4434 0.3399
O ×1 at 0.4567 0.2623 0.7741
O ×1 at 0.5494 0.7436 0.2265
O ×1 at 0.2144 0.9427 0.7050
O ×1 at 0.7941 0.0634 0.2919
O ×1 at 0.3635 0.7405 0.5048
O ×1 at 0.6203 0.2150 0.4913
Volume 66.2 Å³ per formula unit, formation energy -13.13 eV per formula unit

CaLaCu2
Space group Fm-3m (No. 225), 16 atoms in the conventional cell
Cell: a = 7.184 Å
Ca ×4 at 0.5000 0.0000 0.0000
La ×4 at 0.0000 0.5000 0.5000
Cu ×8 at 0.7500 0.2500 0.2500
Volume 92.7 Å³ per formula unit, formation energy -0.36 eV per formula unit

Tb2O3
Space group Pn-3m (No. 224), 10 atoms in the conventional cell, origin choice 2
Cell: a = 5.323 Å
Tb ×4 at 0.0000 0.0000 0.5000
O ×6 at 0.2500 0.7500 0.7500
Volume 75.4 Å³ per formula unit, formation energy -17.27 eV per formula unit
Same arrangement of atoms: Pu2O3, Be3P2, Ho2O3

Mg6AlBi
Space group Amm2 (No. 38), 16 atoms in the conventional cell
Cell: a = 5.262 Å, b = 6.213 Å, c = 11.103 Å
Mg ×4 at 0.0000 0.2471 0.0860
Mg ×2 at 0.0000 0.0000 0.3333
Mg ×4 at 0.5000 0.7449 0.4089
Mg ×2 at 0.5000 0.0000 0.1665
Al ×2 at 0.0000 0.5000 0.3537
Bi ×2 at 0.5000 0.5000 0.1562
Volume 181.5 Å³ per formula unit, formation energy -0.09 eV per formula unit


Crystal structures (±0.05 eV/atom)

LaN5S4O16
Space group P-1 (No. 2), 52 atoms in the conventional cell
Cell: a = 8.670 Å, b = 8.807 Å, c = 11.248 Å, α = 90.88 °, β = 107.61 °, γ = 99.57 °
La ×2 at 0.5919 0.7837 0.1593; neighbours 8 O at 2.35–2.79 Å
S ×2 at 0.7315 0.1075 0.0805; neighbours 4 O at 1.44–1.62 Å
S ×2 at 0.8594 0.7944 0.4026; neighbours 4 O at 1.43–1.50 Å
S ×2 at 0.2673 0.3430 0.0977; neighbours 4 O at 1.41–1.83 Å
S ×2 at 0.2910 0.6151 0.2688; neighbours 4 O at 1.40–1.60 Å
N ×2 at 0.5053 0.4727 0.5506; neighbours 1 N at 1.22 Å, 1 O at 1.42 Å
N ×2 at 0.8387 0.3620 0.2004; neighbours 1 O at 1.35 Å
N ×2 at 0.1028 0.0026 0.3206; neighbours 1 O at 1.08 Å
N ×2 at 0.6525 0.2462 0.3867; neighbours 1 N at 1.10 Å
N ×2 at 0.5920 0.1455 0.4223; neighbours 1 N at 1.10 Å
O ×2 at 0.5884 0.0739 0.1243; neighbours 1 S at 1.46 Å, 1 La at 2.60 Å
O ×2 at 0.7000 0.1912 0.9688; neighbours 1 S at 1.44 Å, 1 La at 2.55 Å
O ×2 at 0.8740 0.2202 0.1870; neighbours 1 N at 1.35 Å, 1 S at 1.62 Å
O ×2 at 0.8028 0.9711 0.0769; neighbours 1 S at 1.44 Å, 1 La at 2.64 Å
O ×2 at 0.7706 0.6589 0.3111; neighbours 1 S at 1.50 Å, 1 La at 2.35 Å
O ×2 at 0.0353 0.8259 0.4074; neighbours 1 S at 1.49 Å
O ×2 at 0.8430 0.7719 0.5243; neighbours 1 S at 1.43 Å
O ×2 at 0.7799 0.9244 0.3420; neighbours 1 S at 1.50 Å, 1 La at 2.37 Å
O ×2 at 0.3003 0.2448 0.1975; neighbours 1 S at 1.42 Å
O ×2 at 0.3783 0.3536 0.0224; neighbours 1 S at 1.46 Å, 1 La at 2.46 Å
O ×2 at 0.1045 0.3606 0.0346; neighbours 1 S at 1.41 Å
O ×2 at 0.2329 0.0063 0.3352; neighbours 1 N at 1.08 Å
O ×2 at 0.4001 0.7622 0.2982; neighbours 1 S at 1.44 Å, 1 La at 2.59 Å
O ×2 at 0.3237 0.5207 0.3916; neighbours 1 N at 1.42 Å, 1 S at 1.60 Å
O ×2 at 0.1202 0.6040 0.2264; neighbours 1 S at 1.40 Å
O ×2 at 0.3622 0.5320 0.1806; neighbours 2 S at 1.55–1.83 Å, 1 La at 2.79 Å
Volume 402.6 Å³ per formula unit, formation energy -1.050 eV/atom

---

PuS3
Space group I4mm (No. 107), 8 atoms in the conventional cell
Cell: a = 3.668 Å, c = 12.664 Å
Pu ×2 at 0.0000 0.0000 0.0588; neighbours 8 S at 2.76–2.83 Å
S ×4 at 0.5000 0.0000 0.2289; neighbours 2 Pu at 2.83 Å
S ×2 at 0.0000 0.0000 0.4841; neighbours 4 Pu at 2.76 Å
Volume 85.2 Å³ per formula unit, formation energy -1.138 eV/atom

---

SrCaI4
Space group P2_1/c (No. 14), 24 atoms in the conventional cell
Cell: a = 9.427 Å, b = 7.292 Å, c = 17.765 Å, β = 120.50 °
Sr ×4 at 0.2518 0.4022 0.6297; neighbours 6 I at 3.23–3.29 Å
Ca ×4 at 0.2495 0.0940 0.8720; neighbours 6 I at 3.15–3.20 Å
I ×4 at 0.9938 0.2488 0.6862; neighbours 2 Ca at 3.15–3.20 Å, 1 Sr at 3.26 Å
I ×4 at 0.9928 0.7454 0.5688; neighbours 1 Ca at 3.16 Å, 2 Sr at 3.26 Å
I ×4 at 0.5049 0.2590 0.8256; neighbours 1 Ca at 3.15 Å, 2 Sr at 3.23–3.29 Å
I ×4 at 0.5009 0.2625 0.5630; neighbours 2 Ca at 3.16–3.17 Å, 1 Sr at 3.28 Å
Volume 263.0 Å³ per formula unit, formation energy -1.825 eV/atom

---

Ba2ZnF6
Space group I4/mmm (No. 139), 18 atoms in the conventional cell
Cell: a = 4.087 Å, c = 15.972 Å
Ba ×4 at 0.5000 0.5000 0.3492; neighbours 12 F at 2.59–3.16 Å
Zn ×2 at 0.0000 0.0000 0.5000; neighbours 6 F at 1.94–2.04 Å
F ×4 at 0.5000 0.5000 0.1212; neighbours 1 Zn at 1.94 Å, 4 Ba at 2.93 Å
F ×4 at 0.5000 0.0000 0.5000; neighbours 2 Zn at 2.04 Å, 4 Ba at 3.16 Å
F ×4 at 0.5000 0.0000 0.2500; neighbours 4 Ba at 2.59 Å
Volume 133.4 Å³ per formula unit, formation energy -3.685 eV/atom

---

LaNb2O7
Space group P-1 (No. 2), 10 atoms in the conventional cell
Cell: a = 3.819 Å, b = 3.889 Å, c = 10.695 Å, α = 90.87 °, β = 98.46 °, γ = 90.00 °
La ×1 at 0.0000 0.0000 0.0000; neighbours 12 O at 2.53–2.80 Å
Nb ×2 at 0.6448 0.5096 0.2287; neighbours 6 O at 1.69–2.43 Å
O ×2 at 0.1207 0.5068 0.1616; neighbours 2 Nb at 2.02–2.05 Å, 2 La at 2.60 Å
O ×2 at 0.6212 0.0074 0.1752; neighbours 2 Nb at 2.02 Å, 2 La at 2.53–2.80 Å
O ×2 at 0.7065 0.5171 0.3886; neighbours 1 Nb at 1.69 Å
O ×1 at 0.5000 0.5000 0.0000; neighbours 2 Nb at 2.43 Å, 4 La at 2.73 Å
Volume 157.1 Å³ per formula unit, formation energy -2.766 eV/atom

---

Sc6Ni16Ge7
Space group Fm-3m (No. 225), 116 atoms in the conventional cell
Cell: a = 11.578 Å
Sc ×24 at 0.7901 0.0000 0.0000; neighbours 8 Ni at 2.78–2.81 Å, 5 Ge at 2.93–3.36 Å, 4 Sc at 3.44 Å
Ni ×32 at 0.3803 0.8803 0.8803; neighbours 4 Ge at 2.40–2.54 Å, 6 Ni at 2.57–2.77 Å, 3 Sc at 2.78 Å
Ni ×32 at 0.3308 0.6692 0.1692; neighbours 3 Ge at 2.36 Å, 6 Ni at 2.57–2.65 Å, 3 Sc at 2.81 Å
Ge ×24 at 0.7500 0.7500 0.0000; neighbours 8 Ni at 2.36–2.54 Å, 4 Sc at 2.93 Å
Ge ×4 at 0.5000 0.0000 0.0000; neighbours 8 Ni at 2.40 Å, 6 Sc at 3.36 Å
Volume 388.0 Å³ per formula unit, formation energy -0.660 eV/atom

---

HoIn3
Space group Pm-3m (No. 221), 4 atoms in the conventional cell
Cell: a = 4.547 Å
Ho ×1 at 0.5000 0.5000 0.5000; neighbours 12 In at 3.22 Å, 6 Ho at 4.55 Å
In ×3 at 0.0000 0.5000 0.0000; neighbours 4 Ho at 3.22 Å, 8 In at 3.22 Å
Volume 94.0 Å³ per formula unit, formation energy -0.539 eV/atom

---

CaMg14Sn
Space group Amm2 (No. 38), 32 atoms in the conventional cell
Cell: a = 10.425 Å, b = 6.370 Å, c = 11.328 Å
Ca ×2 at 0.5000 0.5000 0.6692; neighbours 2 Sn at 3.19 Å, 10 Mg at 3.23–3.28 Å
Mg ×2 at 0.0000 0.5000 0.6676; neighbours 12 Mg at 3.15–3.25 Å
Mg ×2 at 0.0000 0.0000 0.6700; neighbours 12 Mg at 3.15–3.29 Å
Mg ×4 at 0.5000 0.7558 0.4195; neighbours 8 Mg at 3.11–3.26 Å, 2 Sn at 3.15–3.35 Å, 2 Ca at 3.23–3.27 Å
Mg ×4 at 0.0000 0.7467 0.4170; neighbours 12 Mg at 3.14–3.29 Å
Mg ×8 at 0.2429 0.7512 0.5808; neighbours 10 Mg at 3.14–3.29 Å, 1 Sn at 3.25 Å, 1 Ca at 3.28 Å
Mg ×4 at 0.2420 0.0000 0.3348; neighbours 11 Mg at 3.14–3.29 Å, 1 Ca at 3.28 Å
Mg ×4 at 0.2574 0.5000 0.3326; neighbours 11 Mg at 3.17–3.27 Å, 1 Sn at 3.19 Å
Sn ×2 at 0.5000 0.0000 0.6616; neighbours 10 Mg at 3.15–3.35 Å, 2 Ca at 3.19 Å
Volume 376.1 Å³ per formula unit, formation energy -0.039 eV/atom